Relaxed crystal structures (calculated, machine-learned potential, ±0.05 eV per atom)

Li4AlCr3O8
Space group C2/m (No. 12), 32 atoms in the conventional cell
Cell: a = 9.935 Å, b = 5.738 Å, c = 5.026 Å, β = 109.22 °
Li ×4; neighbours 6 O at 2.09–2.16 Å
Li ×4; neighbours 6 O at 2.09 Å
Al ×2; neighbours 6 O at 1.92 Å
Cr ×2; neighbours 6 O at 1.98 Å
Cr ×4; neighbours 6 O at 1.98 Å
O ×4; neighbours 3 Cr at 1.98 Å, 3 Li at 2.10 Å
O ×4; neighbours 1 Al at 1.92 Å, 2 Cr at 1.98 Å, 3 Li at 2.09–2.16 Å
O ×8; neighbours 1 Al at 1.92 Å, 2 Cr at 1.98 Å, 3 Li at 2.09–2.16 Å
Volume 135.3 Å³ per formula unit, formation energy -41.32 eV per formula unit

Nd2Rh2CuSi3
Space group Amm2 (No. 38), 16 atoms in the conventional cell
Cell: a = 4.076 Å, b = 4.161 Å, c = 16.896 Å
Nd ×2; neighbours 4 Rh at 3.12–3.15 Å, 10 Si at 3.13–3.18 Å, 1 Cu at 3.85 Å, 6 Nd at 4.08–4.16 Å
Nd ×2; neighbours 4 Cu at 3.08 Å, 7 Si at 3.17–3.57 Å, 4 Rh at 3.22–3.25 Å, 6 Nd at 4.08–4.16 Å
Cu ×2; neighbours 1 Si at 2.25 Å, 4 Rh at 2.53–2.56 Å, 5 Nd at 3.08–3.85 Å
Si ×2; neighbours 4 Rh at 2.30–2.34 Å, 1 Si at 2.43 Å, 5 Nd at 3.18–3.57 Å
Si ×2; neighbours 1 Cu at 2.25 Å, 2 Si at 2.37 Å, 6 Nd at 3.14–3.17 Å
Si ×2; neighbours 3 Si at 2.37–2.43 Å, 6 Nd at 3.13–3.21 Å
Rh ×2; neighbours 2 Si at 2.30 Å, 2 Cu at 2.56 Å, 4 Rh at 2.91 Å, 4 Nd at 3.15–3.22 Å
Rh ×2; neighbours 2 Si at 2.34 Å, 2 Cu at 2.53 Å, 4 Rh at 2.91 Å, 4 Nd at 3.12–3.25 Å
Volume 143.3 Å³ per formula unit, formation energy -5.88 eV per formula unit

FeO2
Space group P1 (No. 1), 36 atoms in the conventional cell
Cell: a = 5.666 Å, b = 5.732 Å, c = 13.845 Å, α = 89.03 °, β = 89.59 °, γ = 60.66 °
Fe ×1; neighbours 6 O at 1.77–1.97 Å
Fe ×1; neighbours 6 O at 1.88–1.92 Å
Fe ×1; neighbours 6 O at 1.83–1.91 Å
Fe ×1; neighbours 6 O at 1.77–1.97 Å
Fe ×1; neighbours 6 O at 1.88–1.90 Å
Fe ×1; neighbours 6 O at 1.81–2.11 Å
Fe ×1; neighbours 6 O at 1.82–1.91 Å
Fe ×1; neighbours 6 O at 1.88–1.90 Å
Fe ×1; neighbours 6 O at 1.86–1.88 Å
Fe ×1; neighbours 6 O at 1.85–2.11 Å
Fe ×1; neighbours 6 O at 1.93–2.07 Å
Fe ×1; neighbours 4 O at 1.82–1.90 Å
O ×1; neighbours 2 Fe at 1.77–1.81 Å
O ×1; neighbours 2 Fe at 1.77–1.81 Å
O ×1; neighbours 3 Fe at 1.84–2.11 Å
O ×1; neighbours 2 Fe at 1.80 Å
O ×1; neighbours 3 Fe at 1.89 Å
O ×1; neighbours 3 Fe at 1.83–1.95 Å
O ×1; neighbours 4 Fe at 1.90–2.09 Å
O ×1; neighbours 3 Fe at 1.84–1.94 Å
O ×1; neighbours 3 Fe at 1.89 Å
O ×1; neighbours 3 Fe at 1.90–1.92 Å
O ×1; neighbours 3 Fe at 1.88–1.91 Å
O ×1; neighbours 3 Fe at 1.84–1.94 Å
O ×1; neighbours 3 Fe at 1.82–2.02 Å
O ×1; neighbours 3 Fe at 1.88–1.91 Å
O ×1; neighbours 3 Fe at 1.90–1.92 Å
O ×1; neighbours 3 Fe at 1.88–1.90 Å
O ×1; neighbours 3 Fe at 1.86–2.01 Å
O ×1; neighbours 3 Fe at 1.84–2.07 Å
O ×1; neighbours 3 Fe at 1.82–2.11 Å
O ×1; neighbours 3 Fe at 1.89–1.91 Å
O ×1; neighbours 3 Fe at 1.85–1.96 Å
O ×1; neighbours 3 Fe at 1.83–1.93 Å
O ×1; neighbours 3 Fe at 1.85–1.98 Å
O ×1; neighbours 3 Fe at 1.82–1.94 Å
Volume 32.7 Å³ per formula unit, formation energy -3.46 eV per formula unit

RbMo3Br7
Space group Cc (No. 9), 88 atoms in the conventional cell
Cell: a = 20.206 Å, b = 15.290 Å, c = 9.650 Å, β = 115.75 °
Rb ×4; neighbours 8 Br at 3.34–4.13 Å
Rb ×4; neighbours 7 Br at 3.27–4.32 Å
Mo ×4; neighbours 5 Br at 2.59–2.63 Å, 4 Mo at 2.62 Å
Mo ×4; neighbours 5 Br at 2.58 Å, 4 Mo at 2.63 Å
Mo ×4; neighbours 5 Br at 2.58–2.61 Å, 4 Mo at 2.62 Å
Mo ×4; neighbours 5 Br at 2.58–2.61 Å, 4 Mo at 2.63 Å
Mo ×4; neighbours 5 Br at 2.58 Å, 4 Mo at 2.63 Å
Mo ×4; neighbours 5 Br at 2.59–2.62 Å, 4 Mo at 2.62 Å
Br ×4; neighbours 1 Mo at 2.63 Å, 2 Rb at 3.28–3.34 Å
Br ×4; neighbours 3 Mo at 2.59 Å, 1 Rb at 4.12 Å
Br ×4; neighbours 3 Mo at 2.59–2.61 Å, 1 Rb at 3.60 Å
Br ×4; neighbours 1 Mo at 2.61 Å, 2 Rb at 3.34–3.42 Å
Br ×4; neighbours 3 Mo at 2.58 Å, 1 Rb at 4.32 Å
Br ×4; neighbours 3 Mo at 2.59–2.61 Å, 1 Rb at 3.53 Å
Br ×4; neighbours 1 Mo at 2.59 Å, 1 Rb at 3.39 Å
Br ×4; neighbours 1 Mo at 2.59 Å, 1 Rb at 3.39 Å
Br ×4; neighbours 3 Mo at 2.59–2.61 Å
Br ×4; neighbours 3 Mo at 2.58 Å
Br ×4; neighbours 1 Mo at 2.61 Å, 2 Rb at 3.34–3.42 Å
Br ×4; neighbours 3 Mo at 2.59 Å
Br ×4; neighbours 3 Mo at 2.59 Å, 1 Rb at 4.13 Å
Br ×4; neighbours 1 Mo at 2.62 Å, 2 Rb at 3.27–3.40 Å
Volume 335.7 Å³ per formula unit, formation energy -10.75 eV per formula unit